Lowest-energy products of mixtures of solids, 0 K (calculated, machine-learned potential)

BN + TbN: no products of lower energy found
P3N5 + HoN: no products of lower energy found
TlCl3 + EuCl3: no products of lower energy found
TiO2 + 2 K2O ⟶ K4TiO4   -335 ± 14 kJ/mol